Relaxed crystal structures (computed, machine-learned potential, ±0.05 eV per atom)

Eu3Al2As4
Space group C2/c (No. 15), 36 atoms in the conventional cell
Cell: a = 13.341 Å, b = 10.357 Å, c = 6.711 Å, β = 90.17 °
Eu ×8 at 0.6213 0.3716 0.9620; neighbours 6 As at 3.02–3.47 Å, 3 Al at 3.51–3.83 Å, 6 Eu at 3.79–4.30 Å
Eu ×4 at 0.5000 0.0987 0.2500; neighbours 6 As at 3.02–3.18 Å, 4 Al at 3.53–3.75 Å, 4 Eu at 3.79–3.93 Å
Al ×8 at 0.2951 0.8763 0.4176; neighbours 4 As at 2.45–2.52 Å, 5 Eu at 3.51–3.83 Å
As ×8 at 0.6146 0.3257 0.4742; neighbours 2 Al at 2.50–2.52 Å, 5 Eu at 3.14–3.47 Å
As ×8 at 0.3421 0.9158 0.0702; neighbours 2 Al at 2.45–2.46 Å, 4 Eu at 3.02–3.08 Å
Volume 231.8 Å³ per formula unit, formation energy -10.33 eV per formula unit

---

Li4Co3P4O15
Space group Pna2_1 (No. 33), 104 atoms in the conventional cell
Cell: a = 16.976 Å, b = 10.377 Å, c = 6.364 Å
Li ×4 at 0.5012 0.5322 0.8285; neighbours 5 O at 2.05–2.20 Å
Li ×4 at 0.5295 0.9526 0.7209; neighbours 4 O at 2.08–2.18 Å
Li ×4 at 0.5898 0.1795 0.4535; neighbours 4 O at 1.93–2.28 Å
Li ×4 at 0.7167 0.7874 0.8769; neighbours 5 O at 2.06–2.46 Å
Co ×4 at 0.6337 0.5224 0.0751; neighbours 6 O at 1.98–2.22 Å
Co ×4 at 0.6649 0.0132 0.0967; neighbours 6 O at 2.02–2.22 Å
Co ×4 at 0.7396 0.2679 0.8174; neighbours 6 O at 2.00–2.35 Å
P ×4 at 0.5531 0.7870 0.1459; neighbours 4 O at 1.51–1.61 Å
P ×4 at 0.5582 0.2530 0.9703; neighbours 4 O at 1.51–1.61 Å
P ×4 at 0.6712 0.5281 0.5724; neighbours 4 O at 1.52–1.57 Å
P ×4 at 0.7034 0.0020 0.5920; neighbours 4 O at 1.51–1.55 Å
O ×4 at 0.5094 0.8955 0.0338; neighbours 1 P at 1.53 Å, 3 Li at 1.93–2.10 Å
O ×4 at 0.5262 0.7976 0.3881; neighbours 2 P at 1.61 Å
O ×4 at 0.5312 0.6544 0.0679; neighbours 1 P at 1.51 Å, 1 Li at 2.05 Å, 1 Co at 2.22 Å
O ×4 at 0.5442 0.3876 0.0542; neighbours 1 P at 1.51 Å, 1 Co at 2.07 Å, 2 Li at 2.08–2.20 Å
O ×4 at 0.5765 0.1572 0.1452; neighbours 1 P at 1.52 Å, 2 Li at 1.99–2.18 Å, 1 Co at 2.14 Å
O ×4 at 0.6156 0.2430 0.7901; neighbours 1 P at 1.51 Å, 1 Co at 2.13 Å, 1 Li at 2.28 Å
O ×4 at 0.6172 0.5222 0.3826; neighbours 1 P at 1.52 Å, 1 Co at 1.98 Å, 1 Li at 2.12 Å
O ×4 at 0.6409 0.8127 0.1471; neighbours 1 P at 1.51 Å, 2 Co at 2.14–2.35 Å, 1 Li at 2.16 Å
O ×4 at 0.6220 0.5485 0.7684; neighbours 1 P at 1.52 Å, 1 Co at 1.98 Å, 1 Li at 2.09 Å
O ×4 at 0.6475 0.0207 0.4104; neighbours 1 P at 1.51 Å, 1 Li at 1.94 Å, 1 Co at 2.02 Å
O ×4 at 0.6539 0.9667 0.7856; neighbours 1 P at 1.53 Å, 1 Co at 2.05 Å, 2 Li at 2.16–2.22 Å
O ×4 at 0.7230 0.4044 0.5833; neighbours 1 P at 1.56 Å, 1 Li at 2.06 Å, 2 Co at 2.08–2.22 Å
O ×4 at 0.7347 0.6375 0.5603; neighbours 1 P at 1.57 Å, 2 Co at 2.10–2.15 Å
O ×4 at 0.7345 0.3949 0.0579; neighbours 1 P at 1.55 Å, 2 Co at 2.02–2.17 Å, 1 Li at 2.46 Å
O ×4 at 0.7452 0.6249 0.1109; neighbours 1 P at 1.55 Å, 2 Co at 2.00–2.18 Å, 1 Li at 2.30 Å
Volume 280.3 Å³ per formula unit, formation energy -60.59 eV per formula unit

---

Mg16RhAl12
Space group R3m (No. 160), 87 atoms in the conventional cell
Cell: a = 14.496 Å, c = 9.233 Å
Mg ×9 at 0.7849 0.2151 0.2184; neighbours 6 Mg at 2.94–3.51 Å, 6 Al at 3.01–3.18 Å
Mg ×3 at 0.0000 0.0000 0.9900; neighbours 1 Rh at 2.55 Å, 9 Al at 3.00–3.18 Å, 3 Mg at 3.12 Å
Mg ×9 at 0.0852 0.9148 0.4806; neighbours 5 Al at 2.90–3.18 Å, 1 Rh at 2.91 Å, 6 Mg at 3.01–3.47 Å
Mg ×9 at 0.8636 0.1364 0.4547; neighbours 7 Mg at 2.94–3.05 Å, 5 Al at 3.02–3.04 Å
Mg ×18 at 0.3152 0.9583 0.3664; neighbours 5 Al at 2.85–3.05 Å, 8 Mg at 3.01–3.51 Å
Al ×9 at 0.2028 0.7972 0.6089; neighbours 3 Al at 2.68–2.79 Å, 7 Mg at 2.90–3.18 Å
Al ×9 at 0.9360 0.0640 0.7155; neighbours 3 Al at 2.68–2.78 Å, 8 Mg at 2.90–3.03 Å
Al ×18 at 0.9997 0.1809 0.1855; neighbours 3 Al at 2.62–2.79 Å, 1 Rh at 2.73 Å, 7 Mg at 2.85–3.18 Å
Rh ×3 at 0.0000 0.0000 0.2662; neighbours 4 Mg at 2.55–2.91 Å, 6 Al at 2.73 Å
Volume 560.1 Å³ per formula unit, formation energy -1.94 eV per formula unit
Same arrangement of atoms: Mg16TcAl12, Mg16OsAl12

---

BaH2O3
Space group P-1 (No. 2), 12 atoms in the conventional cell
Cell: a = 4.194 Å, b = 7.098 Å, c = 7.123 Å, α = 101.46 °, β = 99.50 °, γ = 90.07 °
Ba ×2 at 0.2366 0.7439 0.9523; neighbours 7 O at 2.67–3.49 Å
H ×2 at 0.6565 0.9163 0.6685; neighbours 1 O at 0.96 Å
H ×2 at 0.8370 0.7098 0.2829; neighbours 1 O at 0.96 Å
O ×2 at 0.6347 0.4702 0.5136; neighbours 1 O at 1.21 Å, 1 Ba at 3.49 Å
O ×2 at 0.6965 0.9072 0.8030; neighbours 1 H at 0.96 Å, 3 Ba at 2.70 Å
O ×2 at 0.7910 0.6396 0.1510; neighbours 1 H at 0.96 Å, 3 Ba at 2.67–2.71 Å
Volume 102.4 Å³ per formula unit, formation energy -9.75 eV per formula unit